## Crystal structures (computed, ±0.03 eV per atom)

### TiO2
Space group Pnma (No. 62), 24 atoms in the conventional cell
Cell: a = 8.813 Å, b = 2.952 Å, c = 10.601 Å
Ti ×4 at 0.0488 0.2500 0.3816
Ti ×4 at 0.0904 0.2500 0.9003
O ×4 at 0.0290 0.7500 0.7855
O ×4 at 0.0770 0.2500 0.5716
O ×4 at 0.1141 0.7500 0.0138
O ×4 at 0.1990 0.7500 0.3585
Volume 34.5 Å³ per formula unit, formation energy -9.60 eV per formula unit

---

### TiO2
Space group Pnma (No. 62), 12 atoms in the conventional cell
Cell: a = 5.211 Å, b = 3.106 Å, c = 6.174 Å
Ti ×4 at 0.7492 0.2500 0.8914
O ×4 at 0.8615 0.2500 0.5783
O ×4 at 0.5192 0.7500 0.6562
Volume 25.0 Å³ per formula unit, formation energy -9.08 eV per formula unit

---

## Crystal structures (±0.03 eV/atom)

### Ti2O3
Space group R-3c (No. 167), 30 atoms in the conventional cell
Cell: a = 5.121 Å, c = 13.597 Å
Ti ×12 at 0.6667 0.3333 0.1768; neighbours 6 O at 2.02–2.05 Å, 1 Ti at 2.54 Å
O ×18 at 0.6476 0.6667 0.4167; neighbours 4 Ti at 2.02–2.05 Å
Volume 51.5 Å³ per formula unit, formation energy −3.144 eV/atom

### Ti6O11
Space group C2/m (No. 12), 68 atoms in the conventional cell
Cell: a = 9.781 Å, b = 3.754 Å, c = 20.813 Å, β = 92.28 °
Ti ×4 at 0.4729 0.5000 0.8541; neighbours 6 O at 1.89–2.11 Å
Ti ×4 at 0.1418 0.0000 0.9740; neighbours 6 O at 1.91–1.98 Å
Ti ×4 at 0.2219 0.0000 0.6081; neighbours 6 O at 1.83–2.28 Å, 1 Ti at 2.81 Å
Ti ×4 at 0.0943 0.0000 0.2965; neighbours 6 O at 1.87–2.20 Å
Ti ×4 at 0.0511 0.0000 0.4398; neighbours 6 O at 1.93–2.20 Å, 2 Ti at 2.73–2.81 Å
Ti ×4 at 0.2455 0.0000 0.7951; neighbours 6 O at 1.84–2.04 Å
O ×4 at 0.1738 0.5000 0.2918; neighbours 4 Ti at 2.00–2.28 Å
O ×4 at 0.2301 0.0000 0.3792; neighbours 4 Ti at 1.95–2.20 Å
O ×4 at 0.4278 0.0000 0.8462; neighbours 3 Ti at 1.93–2.04 Å
O ×4 at 0.4097 0.0000 0.5703; neighbours 3 Ti at 1.93–2.03 Å
O ×4 at 0.3378 0.5000 0.1192; neighbours 3 Ti at 1.91–1.99 Å
O ×4 at 0.3629 0.5000 0.4721; neighbours 3 Ti at 1.83–1.99 Å
O ×4 at 0.2953 0.5000 0.7933; neighbours 4 Ti at 1.94–2.20 Å
O ×4 at 0.3234 0.0000 0.0192; neighbours 3 Ti at 1.91–1.98 Å
O ×4 at 0.4516 0.5000 0.9440; neighbours 3 Ti at 1.89–1.97 Å
O ×4 at 0.4374 0.5000 0.2296; neighbours 3 Ti at 1.84–2.03 Å
O ×4 at 0.4494 0.5000 0.3526; neighbours 3 Ti at 1.87–2.04 Å
Volume 190.9 Å³ per formula unit, formation energy −3.220 eV/atom

### Ti3O5
Space group P1 (No. 1), 104 atoms in the conventional cell
Cell: a = 9.922 Å, b = 10.335 Å, c = 11.360 Å, α = 86.34 °, β = 85.18 °, γ = 85.70 °
Ti: neighbours 5 to 7 O at 1.78–2.78 Å, 0 to 3 Ti at 2.44–2.89 Å
O: neighbours 2 to 5 Ti at 1.78–2.78 Å
Volume 88.9 Å³ per formula unit, formation energy −3.006 eV/atom

### Ti3O8
Space group P1 (No. 1), 11 atoms in the conventional cell
Cell: a = 3.418 Å, b = 3.419 Å, c = 12.091 Å, α = 83.64 °, β = 87.76 °, γ = 89.21 °
Ti ×1 at 0.1215 0.9711 0.5000; neighbours 6 O at 1.86–2.08 Å
Ti ×1 at 0.9680 0.5461 0.2875; neighbours 5 O at 1.75–2.06 Å
Ti ×1 at 0.6012 0.0699 0.7126; neighbours 5 O at 1.75–2.06 Å
O ×1 at 0.9092 0.1551 0.0397; neighbours 1 O at 1.21 Å
O ×1 at 0.6257 0.8578 0.5625; neighbours 3 Ti at 1.86–2.03 Å
O ×1 at 0.8590 0.0234 0.3465; neighbours 3 Ti at 1.88–2.08 Å
O ×1 at 0.5912 0.5938 0.7820; neighbours 2 Ti at 1.75–2.06 Å
O ×1 at 0.4263 0.5734 0.2180; neighbours 2 Ti at 1.75–2.06 Å
O ×1 at 0.1087 0.1941 0.6536; neighbours 3 Ti at 1.88–2.08 Å
O ×1 at 0.0704 0.0325 0.9599; neighbours 1 O at 1.21 Å
O ×1 at 0.2188 0.4829 0.4376; neighbours 3 Ti at 1.86–2.03 Å
Volume 140.3 Å³ per formula unit, formation energy −2.532 eV/atom

### Ti5O9
Space group P-1 (No. 2), 28 atoms in the conventional cell
Cell: a = 5.550 Å, b = 7.097 Å, c = 8.453 Å, α = 69.67 °, β = 75.25 °, γ = 71.43 °
Ti ×2 at 0.7286 0.3271 0.4239; neighbours 6 O at 1.82–2.19 Å, 1 Ti at 2.85 Å
Ti ×2 at 0.7144 0.8302 0.4170; neighbours 6 O at 1.84–2.15 Å, 1 Ti at 2.85 Å
Ti ×2 at 0.3448 0.6549 0.2028; neighbours 6 O at 1.88–2.10 Å, 1 Ti at 2.89 Å
Ti ×2 at 0.3507 0.1511 0.2102; neighbours 6 O at 1.91–2.08 Å
Ti ×1 at 0.0000 0.0000 0.0000; neighbours 6 O at 1.97–2.03 Å, 2 Ti at 2.89 Å
Ti ×1 at 0.0000 0.5000 0.0000; neighbours 6 O at 1.93–2.03 Å
O ×2 at 0.3128 0.4698 0.4567; neighbours 4 Ti at 1.96–2.19 Å
O ×2 at 0.0705 0.1962 0.4188; neighbours 3 Ti at 1.82–2.08 Å
O ×2 at 0.5845 0.1357 0.3687; neighbours 4 Ti at 1.98–2.15 Å
O ×2 at 0.4036 0.8435 0.3264; neighbours 4 Ti at 2.02–2.11 Å
O ×2 at 0.9838 0.8039 0.2409; neighbours 3 Ti at 1.84–2.03 Å
O ×2 at 0.3798 0.8492 0.9818; neighbours 3 Ti at 1.90–2.03 Å
O ×2 at 0.9195 0.8001 0.9208; neighbours 3 Ti at 1.93–1.97 Å
O ×2 at 0.7410 0.5370 0.8657; neighbours 3 Ti at 1.88–2.01 Å
O ×2 at 0.2835 0.4880 0.7956; neighbours 3 Ti at 1.87–2.03 Å
Volume 146.0 Å³ per formula unit, formation energy −3.227 eV/atom

### Ti6O11
Space group P-1 (No. 2), 34 atoms in the conventional cell
Cell: a = 5.530 Å, b = 7.103 Å, c = 9.691 Å, α = 89.92 °, β = 79.52 °, γ = 71.47 °
Ti ×2 at 0.2310 0.3551 0.9153; neighbours 6 O at 1.92–2.07 Å
Ti ×2 at 0.2236 0.8647 0.9176; neighbours 6 O at 1.96–2.05 Å, 1 Ti at 2.81 Å
Ti ×2 at 0.6859 0.5678 0.7449; neighbours 6 O at 1.86–2.12 Å
Ti ×2 at 0.6971 0.0689 0.7370; neighbours 6 O at 1.89–2.07 Å, 1 Ti at 2.89 Å
Ti ×2 at 0.1876 0.3051 0.5623; neighbours 6 O at 1.82–2.20 Å, 1 Ti at 2.85 Å
Ti ×2 at 0.1714 0.8064 0.5702; neighbours 6 O at 1.84–2.15 Å, 2 Ti at 2.85–2.89 Å
O ×2 at 0.0976 0.6390 0.9744; neighbours 3 Ti at 1.92–1.98 Å
O ×2 at 0.5976 0.6995 0.9227; neighbours 3 Ti at 1.87–2.04 Å
O ×2 at 0.8742 0.0166 0.8896; neighbours 3 Ti at 1.89–1.96 Å
O ×2 at 0.3566 0.0810 0.8484; neighbours 3 Ti at 1.92–1.97 Å
O ×2 at 0.5603 0.3600 0.7988; neighbours 3 Ti at 1.86–2.01 Å
O ×2 at 0.0542 0.4270 0.7429; neighbours 3 Ti at 1.87–2.07 Å
O ×2 at 0.3422 0.7349 0.7175; neighbours 3 Ti at 1.84–2.05 Å
O ×2 at 0.8105 0.7936 0.6425; neighbours 4 Ti at 2.02–2.12 Å
O ×2 at 0.4739 0.8275 0.4339; neighbours 3 Ti at 1.82–2.07 Å
O ×2 at 0.0141 0.0991 0.6066; neighbours 4 Ti at 1.99–2.15 Å
O ×2 at 0.7865 0.4589 0.5351; neighbours 4 Ti at 1.95–2.20 Å
Volume 177.1 Å³ per formula unit, formation energy −3.236 eV/atom

### TiO2
Space group P-62m (No. 189), 9 atoms in the conventional cell
Cell: a = 5.271 Å, c = 3.066 Å
Ti ×2 at 0.6667 0.3333 0.0000; neighbours 9 O at 1.97–2.22 Å
Ti ×1 at 0.0000 0.0000 0.5000; neighbours 9 O at 2.06–2.11 Å
O ×3 at 0.7383 0.7383 0.0000; neighbours 4 Ti at 1.97–2.06 Å
O ×3 at 0.4003 0.4003 0.5000; neighbours 5 Ti at 2.11–2.22 Å
Volume 24.6 Å³ per formula unit, formation energy −2.995 eV/atom

### TiO2
Space group P1 (No. 1), 90 atoms in the conventional cell
Cell: a = 9.605 Å, b = 10.096 Å, c = 10.497 Å, α = 88.73 °, β = 89.57 °, γ = 87.30 °
Ti: neighbours 4 to 7 O at 1.70–2.80 Å, 0 to 1 Ti at 2.86 Å
O: neighbours 2 to 4 Ti at 1.70–2.80 Å
Volume 33.9 Å³ per formula unit, formation energy −3.094 eV/atom